Relaxed crystal structures (calculated, ±0.03 eV/atom)

CaTiO3
Space group Pnma (No. 62), 20 atoms in the conventional cell
Cell: a = 5.430 Å, b = 7.601 Å, c = 5.349 Å
Ca ×4 at 0.5402 0.2500 0.5081
Ti ×4 at 0.5000 0.0000 0.0000
O ×4 at 0.4818 0.2500 0.0747
O ×8 at 0.7896 0.4609 0.7902
Volume 55.2 Å³ per formula unit, formation energy −3.454 eV/atom

CaTi4O9
Space group P4/n (No. 85), 28 atoms in the conventional cell, origin choice 2
Cell: a = 8.439 Å, c = 4.778 Å
Ca ×2 at 0.2500 0.2500 0.1693
Ti ×8 at 0.3429 0.5382 0.6408
O ×2 at 0.2500 0.7500 0.5000
O ×8 at 0.0031 0.6757 0.0183
O ×8 at 0.3548 0.0436 0.4886
Volume 170.2 Å³ per formula unit, formation energy −3.249 eV/atom
Same arrangement of atoms: CaV4O9, MgCr4O9, MgTi4O9, CaCr4O9

CaTi2O4
Space group Pmmn (No. 59), 28 atoms in the conventional cell, origin choice 2
Cell: a = 5.887 Å, b = 11.205 Å, c = 5.102 Å
Ca ×2 at 0.7500 0.2500 0.8366
Ca ×2 at 0.7500 0.7500 0.5420
Ti ×4 at 0.2500 0.9881 0.5275
Ti ×4 at 0.0000 0.0000 0.0000
O ×4 at 0.2500 0.8922 0.8462
O ×4 at 0.2500 0.0877 0.1748
O ×8 at 0.0044 0.1055 0.6599
Volume 84.1 Å³ per formula unit, formation energy −3.198 eV/atom

Ca2Ti9O13
Space group C2/m (No. 12), 48 atoms in the conventional cell
Cell: a = 9.797 Å, b = 3.047 Å, c = 16.590 Å, β = 100.06 °
Ca ×4 at 0.7204 0.5000 0.2288
Ti ×2 at 0.0000 0.5000 0.5000
Ti ×4 at 0.6621 0.0000 0.0369
Ti ×4 at 0.7794 0.0000 0.4208
Ti ×4 at 0.9325 0.0000 0.1176
Ti ×4 at 0.9994 0.0000 0.3429
O ×2 at 0.5000 0.5000 0.0000
O ×4 at 0.8987 0.0000 0.2303
O ×4 at 0.7915 0.5000 0.0869
O ×4 at 0.5780 0.0000 0.1418
O ×4 at 0.1325 0.5000 0.3185
O ×4 at 0.8785 0.5000 0.3742
O ×4 at 0.1385 0.0000 0.4554
Volume 243.8 Å³ per formula unit, formation energy −2.975 eV/atom

Ca3Ti2O7
Space group Cmc2_1 (No. 36), 48 atoms in the conventional cell
Cell: a = 19.346 Å, b = 5.393 Å, c = 5.431 Å
Ca ×4 at 0.5000 0.2525 0.0343
Ca ×8 at 0.1873 0.2422 0.4630
Ti ×8 at 0.0996 0.7509 0.4923
O ×8 at 0.3885 0.0391 0.2151
O ×8 at 0.4153 0.5385 0.2934
O ×8 at 0.3025 0.6881 0.0207
O ×4 at 0.5000 0.8184 0.9884
Volume 141.7 Å³ per formula unit, formation energy −3.417 eV/atom

Ca2Ti2O5
Space group Pbam (No. 55), 18 atoms in the conventional cell
Cell: a = 5.257 Å, b = 10.438 Å, c = 3.915 Å
Ca ×4 at 0.2208 0.8785 0.5000
Ti ×4 at 0.2150 0.6236 0.0000
O ×2 at 0.5000 0.5000 0.0000
O ×4 at 0.1071 0.2869 0.0000
O ×4 at 0.2895 0.1128 0.5000
Volume 107.4 Å³ per formula unit, formation energy −3.143 eV/atom